## Crystal structures (calculated, ±0.03 eV/atom)

ZnC4P2NO8
Space group Cc (No. 9), 64 atoms in the conventional cell
Cell: a = 9.066 Å, b = 17.128 Å, c = 7.927 Å, β = 113.28 °
Zn ×4 at 0.6842 0.1279 0.5504; neighbours 4 O at 1.91–1.96 Å
P ×4 at 0.9874 0.2557 0.7220; neighbours 4 O at 1.48–1.60 Å
P ×4 at 0.0756 0.5126 0.8085; neighbours 4 O at 1.48–1.61 Å
C ×4 at 0.7261 0.5237 0.8546; neighbours 1 N at 1.24 Å, 1 C at 1.55 Å
C ×4 at 0.2130 0.1499 0.8321; neighbours 1 O at 1.34 Å, 1 C at 1.34 Å, 1 N at 1.45 Å
C ×4 at 0.3559 0.1405 0.9705; neighbours 2 C at 1.34–1.52 Å, 1 O at 1.36 Å
C ×4 at 0.8886 0.5537 0.9992; neighbours 2 O at 1.38 Å, 2 C at 1.52–1.55 Å
N ×4 at 0.6312 0.5760 0.7690; neighbours 2 C at 1.24–1.45 Å
O ×4 at 0.9729 0.3056 0.5463; neighbours 1 C at 1.36 Å, 1 P at 1.59 Å
O ×4 at 0.9101 0.4731 0.6740; neighbours 1 C at 1.40 Å, 1 P at 1.61 Å
O ×4 at 0.0117 0.3063 0.8826; neighbours 1 P at 1.48 Å, 1 Zn at 1.96 Å
O ×4 at 0.2045 0.4530 0.8867; neighbours 1 P at 1.49 Å, 1 Zn at 1.96 Å
O ×4 at 0.1535 0.2161 0.7419; neighbours 1 C at 1.34 Å, 1 P at 1.60 Å
O ×4 at 0.0265 0.5336 0.9741; neighbours 1 C at 1.38 Å, 1 P at 1.58 Å
O ×4 at 0.8582 0.1970 0.6772; neighbours 1 P at 1.48 Å, 1 Zn at 1.91 Å
O ×4 at 0.1113 0.5852 0.7305; neighbours 1 P at 1.48 Å, 1 Zn at 1.94 Å
Volume 282.7 Å³ per formula unit, formation energy -1.122 eV/atom

---

PbCNO6
Space group P2_1/c (No. 14), 36 atoms in the conventional cell
Cell: a = 10.123 Å, b = 8.017 Å, c = 6.185 Å, β = 107.26 °
Pb ×4 at 0.7087 0.4688 0.2227; neighbours 10 O at 2.42–3.05 Å
C ×4 at 0.4525 0.5524 0.4012; neighbours 2 O at 1.25 Å, 1 C at 1.56 Å
N ×4 at 0.8448 0.6868 0.6127; neighbours 3 O at 1.24–1.28 Å
O ×4 at 0.6394 0.1394 0.0561; neighbours 1 C at 1.25 Å, 2 Pb at 2.52–2.85 Å
O ×4 at 0.4749 0.5422 0.2122; neighbours 1 C at 1.26 Å, 2 Pb at 2.42–2.78 Å
O ×4 at 0.7215 0.7192 0.4878; neighbours 1 N at 1.28 Å, 2 Pb at 2.57–2.91 Å
O ×4 at 0.8914 0.5446 0.6093; neighbours 1 N at 1.24 Å, 1 Pb at 2.62 Å
O ×4 at 0.9137 0.7001 0.2292; neighbours 1 N at 1.24 Å, 1 Pb at 2.77 Å
O ×4 at 0.8744 0.3228 0.9288; neighbours 2 Pb at 2.94–3.05 Å
Volume 119.8 Å³ per formula unit, formation energy -0.456 eV/atom

---

Pb6CNO11
Space group Pnma (No. 62), 76 atoms in the conventional cell
Cell: a = 30.199 Å, b = 5.716 Å, c = 7.156 Å
Pb ×4 at 0.4175 0.7500 0.0768; neighbours 4 O at 2.15–2.55 Å
Pb ×4 at 0.3420 0.2500 0.3501; neighbours 4 O at 2.30–2.46 Å
Pb ×4 at 0.3008 0.7500 0.7140; neighbours 4 O at 2.23–2.71 Å
Pb ×4 at 0.3653 0.2500 0.8403; neighbours 7 O at 2.25–3.00 Å
Pb ×4 at 0.4646 0.2500 0.3250; neighbours 6 O at 2.23–3.00 Å
Pb ×4 at 0.4098 0.7500 0.5598; neighbours 6 O at 2.33–3.09 Å
C ×4 at 0.4690 0.2500 0.7980; neighbours 3 O at 1.27–1.31 Å
N ×4 at 0.2542 0.7500 0.2754; neighbours 3 O at 1.24–1.27 Å
O ×8 at 0.4076 0.0037 0.2985; neighbours 4 Pb at 2.17–2.46 Å
O ×8 at 0.3504 0.0042 0.6024; neighbours 4 Pb at 2.23–2.33 Å
O ×4 at 0.4380 0.2500 0.6704; neighbours 1 C at 1.31 Å, 4 Pb at 2.51–3.09 Å
O ×4 at 0.5094 0.2500 0.7433; neighbours 1 C at 1.28 Å, 3 Pb at 2.55–3.00 Å
O ×4 at 0.4576 0.2500 0.9694; neighbours 1 C at 1.27 Å, 2 Pb at 2.55–2.94 Å
O ×4 at 0.3525 0.7500 0.9550; neighbours 4 Pb at 2.15–3.00 Å
O ×4 at 0.2931 0.7500 0.3364; neighbours 1 N at 1.25 Å, 1 Pb at 2.71 Å
O ×4 at 0.2225 0.7500 0.3914; neighbours 1 N at 1.27 Å, 1 Pb at 2.68 Å
O ×4 at 0.2466 0.7500 0.1052; neighbours 1 N at 1.24 Å
Volume 308.8 Å³ per formula unit, formation energy -1.000 eV/atom

---

Pb3C6N6O8
Space group Cc (No. 9), 92 atoms in the conventional cell
Cell: a = 14.490 Å, b = 6.787 Å, c = 12.399 Å, β = 118.41 °
Pb ×4 at 0.6459 0.3202 0.1130; neighbours 5 O at 2.09–2.38 Å, 1 N at 2.38 Å
Pb ×4 at 0.7814 0.7251 0.3088; neighbours 5 O at 2.26–2.76 Å, 1 N at 2.49 Å
Pb ×4 at 0.1943 0.8222 0.4301; neighbours 4 O at 2.08–2.39 Å, 2 N at 2.21–2.33 Å
C ×4 at 0.0686 0.5239 0.2222; neighbours 1 O at 1.30 Å, 2 N at 1.31–1.36 Å
C ×4 at 0.8948 0.4763 0.1296; neighbours 1 O at 1.29 Å, 2 N at 1.34 Å
C ×4 at 0.9749 0.6281 0.3199; neighbours 1 O at 1.24 Å, 2 N at 1.35 Å
C ×4 at 0.9895 0.0381 0.2336; neighbours 1 O at 1.27 Å, 2 N at 1.36 Å
C ×4 at 0.8151 0.0361 0.0926; neighbours 1 O at 1.29 Å, 2 N at 1.32–1.39 Å
C ×4 at 0.9336 0.8704 0.0468; neighbours 1 O at 1.27 Å, 2 N at 1.34–1.37 Å
N ×4 at 0.9872 0.4356 0.1341; neighbours 2 C at 1.31–1.34 Å
N ×4 at 0.0694 0.6075 0.3221; neighbours 2 C at 1.36 Å, 1 Pb at 2.21 Å
N ×4 at 0.8861 0.5711 0.2194; neighbours 2 C at 1.34 Å, 1 Pb at 2.49 Å
N ×4 at 0.8897 0.0949 0.2012; neighbours 2 C at 1.32–1.36 Å
N ×4 at 0.0109 0.9393 0.1531; neighbours 2 C at 1.34 Å, 1 Pb at 2.38 Å
N ×4 at 0.8308 0.9045 0.0166; neighbours 2 C at 1.37–1.39 Å, 1 Pb at 2.33 Å
O ×4 at 0.6533 0.0450 0.2126; neighbours 1 C at 1.30 Å, 2 Pb at 2.21–2.73 Å
O ×4 at 0.8120 0.4302 0.0291; neighbours 1 C at 1.29 Å, 2 Pb at 2.29–2.76 Å
O ×4 at 0.9686 0.7132 0.4051; neighbours 1 C at 1.24 Å, 1 Pb at 2.39 Å
O ×4 at 0.0652 0.0749 0.3391; neighbours 1 C at 1.27 Å, 1 Pb at 2.39 Å
O ×4 at 0.7185 0.0914 0.0470; neighbours 1 C at 1.29 Å, 1 Pb at 2.24 Å
O ×4 at 0.4631 0.2751 0.9808; neighbours 1 C at 1.27 Å, 1 Pb at 2.38 Å
O ×4 at 0.2411 0.0973 0.8015; neighbours 3 Pb at 2.08–2.26 Å
O ×4 at 0.1646 0.8869 0.5752; neighbours 3 Pb at 2.09–2.68 Å
Volume 268.1 Å³ per formula unit, formation energy -0.447 eV/atom